Crystal structures (calculated, ±0.03 eV per atom)

Ba4MgBi3O12
Space group Im-3m (No. 229), 40 atoms in the conventional cell
Cell: a = 8.443 Å
Ba ×8 at 0.2500 0.7500 0.2500; neighbours 12 O at 2.98 Å
Mg ×2 at 0.0000 0.0000 0.0000; neighbours 6 O at 2.14 Å
Bi ×6 at 0.5000 0.0000 0.5000; neighbours 6 O at 2.08–2.11 Å
O ×12 at 0.0000 0.0000 0.7463; neighbours 1 Bi at 2.08 Å, 1 Mg at 2.14 Å, 4 Ba at 2.99 Å
O ×12 at 0.0000 0.7500 0.5000; neighbours 2 Bi at 2.11 Å, 4 Ba at 2.98 Å
Volume 300.9 Å³ per formula unit, formation energy -43.03 eV per formula unit

BaMg6BiO8
Space group P1 (No. 1), 16 atoms in the conventional cell
Cell: a = 5.691 Å, b = 5.704 Å, c = 7.329 Å, α = 87.96 °, β = 88.81 °, γ = 76.29 °
Ba ×1 at 0.0161 0.9306 0.0212; neighbours 7 O at 2.39–3.53 Å
Mg ×1 at 0.5711 0.4646 0.9951; neighbours 4 O at 1.99–2.08 Å
Mg ×1 at 0.5857 0.5319 0.4612; neighbours 5 O at 2.02–2.21 Å
Mg ×1 at 0.9373 0.4293 0.7412; neighbours 4 O at 1.97–2.10 Å
Mg ×1 at 0.0261 0.4982 0.2496; neighbours 4 O at 1.88–2.03 Å
Mg ×1 at 0.4897 0.9975 0.7503; neighbours 4 O at 1.93–2.03 Å
Mg ×1 at 0.5171 0.1041 0.2627; neighbours 4 O at 1.97–2.12 Å
Bi ×1 at 0.9814 0.9759 0.5048; neighbours 4 O at 2.19–2.49 Å
O ×1 at 0.1417 0.0972 0.7421; neighbours 2 Mg at 1.93–1.97 Å, 1 Bi at 2.19 Å, 1 Ba at 2.39 Å
O ×1 at 0.7457 0.7862 0.2955; neighbours 3 Mg at 1.97–2.21 Å, 1 Bi at 2.49 Å, 1 Ba at 2.73 Å
O ×1 at 0.5774 0.6322 0.7384; neighbours 4 Mg at 2.03–2.13 Å
O ×1 at 0.3805 0.4822 0.2373; neighbours 4 Mg at 2.00–2.12 Å, 1 Ba at 3.27 Å
O ×1 at 0.9267 0.4325 0.0106; neighbours 3 Mg at 1.93–1.99 Å, 2 Ba at 2.78–3.01 Å
O ×1 at 0.9412 0.3698 0.4745; neighbours 3 Mg at 1.88–2.02 Å, 1 Bi at 2.21 Å
O ×1 at 0.5658 0.1159 0.9868; neighbours 3 Mg at 1.98–2.04 Å, 2 Ba at 2.54–3.53 Å
O ×1 at 0.5964 0.1520 0.5286; neighbours 3 Mg at 1.97–2.19 Å, 1 Bi at 2.19 Å
Volume 231.0 Å³ per formula unit, formation energy -37.63 eV per formula unit

Ba5MgBi3O11
Space group Pm (No. 6), 20 atoms in the conventional cell
Cell: a = 6.172 Å, b = 8.772 Å, c = 7.513 Å, β = 90.07 °
Ba ×2 at 0.9046 0.2110 0.3049; neighbours 6 O at 2.58–3.26 Å
Ba ×1 at 0.9723 0.0000 0.8413; neighbours 6 O at 2.55–3.57 Å
Ba ×2 at 0.4907 0.2482 0.9183; neighbours 6 O at 2.47–3.04 Å
Mg ×1 at 0.0108 0.5000 0.5893; neighbours 4 O at 1.98–2.06 Å
Bi ×1 at 0.0198 0.5000 0.9934; neighbours 4 O at 2.10–2.28 Å
Bi ×1 at 0.5073 0.5000 0.5349; neighbours 6 O at 2.08–2.56 Å
Bi ×1 at 0.4347 0.0000 0.5106; neighbours 4 O at 2.06–2.28 Å
O ×1 at 0.2201 0.5000 0.3895; neighbours 1 Mg at 1.98 Å, 1 Bi at 2.08 Å, 2 Ba at 3.26 Å
O ×1 at 0.2452 0.5000 0.7841; neighbours 1 Mg at 2.06 Å, 2 Bi at 2.10–2.48 Å, 2 Ba at 2.86 Å
O ×1 at 0.7922 0.5000 0.3840; neighbours 1 Mg at 2.05 Å, 1 Bi at 2.09 Å, 2 Ba at 2.69 Å
O ×2 at 0.0865 0.2446 0.9976; neighbours 1 Bi at 2.28 Å, 3 Ba at 2.55–2.59 Å
O ×1 at 0.0983 0.0000 0.4835; neighbours 1 Bi at 2.09 Å, 3 Ba at 2.58–2.80 Å
O ×2 at 0.5418 0.2465 0.5530; neighbours 2 Bi at 2.24–2.28 Å, 2 Ba at 2.76–2.93 Å
O ×1 at 0.7871 0.5000 0.7865; neighbours 1 Mg at 2.03 Å, 2 Bi at 2.12–2.56 Å, 2 Ba at 3.04 Å
O ×1 at 0.7136 0.0000 0.1202; neighbours 5 Ba at 2.60–2.99 Å
O ×1 at 0.3987 0.0000 0.7830; neighbours 1 Bi at 2.06 Å, 4 Ba at 2.47–3.57 Å
Volume 406.8 Å³ per formula unit, formation energy -41.52 eV per formula unit